NaH4PO5 polymorphs (computed, ±1.7 kcal/mol)

A) P-1, 114.7 Å³ per formula unit, relative energy 5.3 kcal/mol
   Na: 6 O at 2.30–2.46 Å
   P: 4 O at 1.47–1.62 Å
   H: 1 O at 0.96 Å
   O: 0 to 2 P at 1.47–1.62 Å, 0 to 3 Na at 2.30–2.46 Å, 0 to 2 H at 0.96 Å
B) Pna2_1, 108.0 Å³ per formula unit, relative energy 0.0 kcal/mol
   Na: 6 O at 2.33–2.53 Å
   P: 4 O at 1.49–1.58 Å
   H: 1 O at 0.97–1.00 Å
   O: 0 to 1 P at 1.49–1.58 Å, 0 to 2 Na at 2.33–2.53 Å, 0 to 2 H at 0.97–1.00 Å

* * *

Mixtures of solids and their lowest-energy products at 0 K

3 H2O + 2 Tm ⟶ 3 H2 + Tm2O3   -9.65 ± 0.6 eV
Pm2S3 + Eu2S3 ⟶ 2 EuS + 2 PmS2   -0.59 ± 0.2 eV
SnCl4 + 2 Mg ⟶ Sn + 2 MgCl2   -7.67 ± 0.14 eV

* * *

H2O + Ir: no products of lower energy found
Cs2O + Ir: no products of lower energy found
ZrI4 + CrI3: no products of lower energy found